## Crystal structure (computed, ±3 kJ/mol per atom)

In14Ga3Pt2O8F15
Space group R-3 (No. 148), 126 atoms in the conventional cell
Cell: a = 7.068 Å, c = 45.345 Å
In ×6 at 0.3333 0.6667 0.5177; neighbours 3 F at 2.64 Å
In ×18 at 0.6599 0.8291 0.6368; neighbours 3 O at 2.24–2.26 Å, 2 F at 2.28–2.42 Å, 1 Pt at 2.57 Å
In ×18 at 0.8171 0.1549 0.5708; neighbours 3 F at 2.16–2.21 Å, 1 O at 2.24 Å, 1 Pt at 2.55 Å
Ga ×6 at 0.3333 0.6667 0.3666; neighbours 4 O at 1.85 Å
Ga ×3 at 0.0000 0.0000 0.5000; neighbours 6 F at 1.88 Å
Pt ×6 at 0.0000 0.0000 0.6036; neighbours 6 In at 2.55–2.57 Å
O ×6 at 0.3333 0.6667 0.4078; neighbours 1 Ga at 1.87 Å, 3 In at 2.24 Å
O ×18 at 0.0488 0.5239 0.3527; neighbours 1 Ga at 1.85 Å, 3 In at 2.24–2.26 Å
F ×3 at 0.3333 0.6667 0.6667; neighbours 6 In at 2.42 Å
F ×6 at 0.3333 0.6667 0.6124; neighbours 3 In at 2.28 Å
F ×18 at 0.0084 0.5180 0.4468; neighbours 3 In at 2.16–2.64 Å
F ×18 at 0.8448 0.0953 0.5237; neighbours 1 Ga at 1.88 Å, 1 In at 2.21 Å
Volume 653.9 Å³ per formula unit, formation energy -8480 kJ/mol

## Crystal structures (±0.7 kcal/mol per atom)

Rb2InGaF6
Space group Fm-3m (No. 225), 40 atoms in the conventional cell
Cell: a = 8.906 Å
Rb ×8 at 0.7500 0.7500 0.7500
In ×4 at 0.0000 0.0000 0.5000
Ga ×4 at 0.5000 0.5000 0.0000
F ×24 at 0.7119 0.5000 0.0000
Volume 176.6 Å³ per formula unit, formation energy -637 kcal/mol

Rb2KGaF6
Space group I4/m (No. 87), 100 atoms in the conventional cell
Cell: a = 13.599 Å, c = 8.808 Å
K ×2 at 0.5000 0.5000 0.0000
K ×8 at 0.5874 0.2357 0.5000
Rb ×4 at 0.5000 0.0000 0.7500
Rb ×16 at 0.7879 0.1064 0.7263
Ga ×2 at 0.0000 0.0000 0.0000
Ga ×8 at 0.5950 0.1961 0.0000
F ×8 at 0.8752 0.0622 0.0000
F ×4 at 0.0000 0.0000 0.7864
F ×8 at 0.5517 0.3271 0.0000
F ×8 at 0.4620 0.1538 0.0000
F ×8 at 0.6372 0.0664 0.0000
F ×8 at 0.7269 0.2417 0.0000
F ×16 at 0.5958 0.1995 0.7842
Volume 162.9 Å³ per formula unit, formation energy -714 kcal/mol

RbK2GaF6
Space group Fm-3m (No. 225), 40 atoms in the conventional cell
Cell: a = 8.880 Å
K ×8 at 0.2500 0.7500 0.2500
Rb ×4 at 0.0000 0.0000 0.5000
Ga ×4 at 0.0000 0.0000 0.0000
F ×24 at 0.2115 0.0000 0.0000
Volume 175.0 Å³ per formula unit, formation energy -694 kcal/mol

K2TlGaF6
Space group Fm-3m (No. 225), 40 atoms in the conventional cell
Cell: a = 8.895 Å
K ×8 at 0.2500 0.2500 0.7500
Tl ×4 at 0.5000 0.0000 0.0000
Ga ×4 at 0.5000 0.0000 0.5000
F ×24 at 0.2113 0.0000 0.0000
Volume 175.9 Å³ per formula unit, formation energy -632 kcal/mol

Li3GaF6
Space group C2/c (No. 15), 120 atoms in the conventional cell
Cell: a = 14.176 Å, b = 8.502 Å, c = 9.885 Å, β = 95.39 °
Li ×8 at 0.1685 0.7083 0.0509
Li ×8 at 0.8595 0.8517 0.7297
Li ×4 at 0.0000 0.1878 0.7500
Li ×8 at 0.2970 0.3579 0.0685
Li ×8 at 0.9784 0.3488 0.4651
Ga ×8 at 0.1617 0.5030 0.2942
Ga ×4 at 0.5000 0.5000 0.0000
F ×8 at 0.9000 0.3418 0.3074
F ×8 at 0.7489 0.4788 0.8383
F ×8 at 0.9233 0.8376 0.5620
F ×8 at 0.9266 0.8364 0.0659
F ×8 at 0.9210 0.5073 0.5681
F ×8 at 0.2381 0.3458 0.8920
F ×8 at 0.4278 0.4949 0.3335
F ×8 at 0.7691 0.3404 0.1121
F ×8 at 0.9072 0.3401 0.8049
Volume 98.8 Å³ per formula unit, formation energy -723 kcal/mol

LiMnGaF6
Space group P321 (No. 150), 27 atoms in the conventional cell
Cell: a = 8.591 Å, c = 4.695 Å
Li ×3 at 0.2940 0.0000 0.0000
Mn ×3 at 0.6362 0.0000 0.5000
Ga ×1 at 0.0000 0.0000 0.5000
Ga ×2 at 0.3333 0.6667 0.0021
F ×6 at 0.0985 0.8882 0.2768
F ×6 at 0.4571 0.5827 0.2275
F ×6 at 0.2232 0.7668 0.7800
Volume 100.0 Å³ per formula unit, formation energy -633 kcal/mol